Reactions of solids, 0 K (computed, machine-learned potential)

4 NdBr3 + 3 ZrS2 = 2 Nd2S3 + 3 ZrBr4
Formation energies (kJ/mol): NdBr3 -842; ZrS2 -504; Nd2S3 -1168; ZrBr4 -697.
ΔE = 2×(-1168) + 3×(-697) − 4×(-842) − 3×(-504) = 453 ± 60 kJ/mol

3 BaO + 2 LuCl3 = 3 BaCl2 + Lu2O3
Formation energies (kJ/mol): BaO -552.8; LuCl3 -953.2; BaCl2 -865.1; Lu2O3 -1917.4.
ΔE = 3×(-865.1) + 1×(-1917.4) − 3×(-552.8) − 2×(-953.2) ≈ -948 ± 20 kJ/mol

2 CaTe + HfCl4 = 2 CaCl2 + HfTe2
Formation energies (kJ/mol): CaTe -366; HfCl4 -1003; CaCl2 -801; HfTe2 -287.
ΔE = 2×(-801) + 1×(-287) − 2×(-366) − 1×(-1003) = -154 ± 30 kJ/mol

---

Mixtures of solids and their lowest-energy products at 0 K

2 NdBr3 + 3 Ca -> 2 Nd + 3 CaBr2   −332 ± 20 kJ/mol
ZnO + HgO: no products of lower energy found
MgS + Zn: no products of lower energy found
Ce2Se3 + RuSe2: no products of lower energy found
WTe2 + Er2Te3: no products of lower energy found
WTe2 + As2Te3: no products of lower energy found
RuSe2 + 4 Cs -> Ru + 2 Cs2Se   −585 ± 30 kJ/mol
Co2S3 + 3 P2S3 -> 2 P2S5 + 2 CoPS   −94 ± 40 kJ/mol

---

NdBr3 + Ga: no products of lower energy found

P3N5 + LaN: no products of lower energy found

GaBr3 + CaBr2: no products of lower energy found

Ho2O3 + Na2O = 2 NaHoO2
Formation energies (eV): Ho2O3 -19.57; Na2O -4.29; NaHoO2 -12.48.
ΔE = 2×(-12.48) − 1×(-19.57) − 1×(-4.29) = -1.10 ± 0.13 eV

HoF3 + Tc: no products of lower energy found

11 MgCl2 + 10 Ho = 11 Mg + 2 Ho5Cl11
Formation energies (eV): MgCl2 -6.670; Ho 0.000; Mg 0.000; Ho5Cl11 -38.636.
ΔE = 11×(0.000) + 2×(-38.636) − 11×(-6.670) − 10×(0.000) ≈ -3.90 ± 0.8 eV

2 CeBr3 + 3 Ca = 2 Ce + 3 CaBr2
Formation energies (eV): CeBr3 -8.9668; Ca 0.0000; Ce 0.0000; CaBr2 -6.9630.
ΔE = 2×(0.0000) + 3×(-6.9630) − 2×(-8.9668) − 3×(0.0000) ≈ -2.96 ± 0.2 eV

CdTe + Al: no products of lower energy found

CeF3 + YbF3: no products of lower energy found

DyI3 + BiI3: no products of lower energy found

---

NiBr2 + Cr → Ni + CrBr2
Formation energies (kcal/mol): NiBr2 -49; Cr 0; Ni 0; CrBr2 -69.
ΔE = 1×(0) + 1×(-69) − 1×(-49) − 1×(0) = -20 ± 1.8 kcal/mol

BaCl2 + PbCl2: no products of lower energy found

PbSe + P2Se5 → 2 Se + PSe + PbPSe3
Formation energies (kcal/mol): PbSe -23; P2Se5 -6; Se 0; PSe -4; PbPSe3 -39.
ΔE = 2×(0) + 1×(-4) + 1×(-39) − 1×(-23) − 1×(-6) = -14 ± 8 kcal/mol

CeF3 + Xe: no products of lower energy found

6 CaO + 6 WO2 → 2 W + Ca3WO6 + 3 CaWO4
Formation energies (kcal/mol): CaO -151.8; WO2 -141.8; W 0.0; Ca3WO6 -706.9; CaWO4 -391.7.
ΔE = 2×(0.0) + 1×(-706.9) + 3×(-391.7) − 6×(-151.8) − 6×(-141.8) ≈ -120 ± 14 kcal/mol

ScF3 + MnF2: no products of lower energy found

InBr3 + BBr3: no products of lower energy found

Er2S3 + Rb2S → 2 RbErS2
Formation energies (kcal/mol): Er2S3 -276.2; Rb2S -83.8; RbErS2 -199.7.
ΔE = 2×(-199.7) − 1×(-276.2) − 1×(-83.8) ≈ -39 ± 4 kcal/mol

ZnS + Gd2S3: no products of lower energy found

CaCl2 + CCl3: no products of lower energy found

---

NiBr2 + Pd: no products of lower energy found

Cr2Te3 + EuTe: no products of lower energy found

---

NiBr2 + 2 Na → Ni + 2 NaBr   -505 ± 10 kJ/mol
LiCl + PaCl5: no products of lower energy found
YbCl3 + WCl6: no products of lower energy found
SrTe + Tm2Te3: no products of lower energy found
TiI4 + PtI4: no products of lower energy found
7 AgF + 6 ZrF4 → Ag7Zr6F31   -251 ± 30 kJ/mol
2 CeI3 + 3 Ba → 2 Ce + 3 BaI2   -517 ± 20 kJ/mol
PI3 + SmI3: no products of lower energy found

---

NiBr2 + TlBr3: no products of lower energy found
ThO2 + W: no products of lower energy found
ScI3 + PI3: no products of lower energy found
CrI3 + Hg: no products of lower energy found

---

2 NiBr2 + Hf ⟶ 2 Ni + HfBr4   -297 ± 13 kJ/mol
TaCl5 + HgCl2: no products of lower energy found
CoF2 + HoF3: no products of lower energy found
2 HI + 2 Hg ⟶ H2 + Hg2I2   -115 ± 30 kJ/mol
HoBr3 + Os: no products of lower energy found
2 US3 + 2 Al ⟶ Al2S3 + U2S3   -470 ± 80 kJ/mol
TiI4 + Th ⟶ Ti + ThI4   -282 ± 11 kJ/mol
2 BeF2 + 2 Cs ⟶ Be + Cs2BeF4   -197 ± 15 kJ/mol

---

Median bond lengths in relaxed crystals

bond,neighbours,"average length, median (Å)","average length, middle 80% (Å)",crystals,example
Ni–Br,6,2.54,2.54–2.55,4,NiBr2

---

Mixtures of solids and their lowest-energy products at 0 K

NiBr2 + AlBr3: no products of lower energy found

NdBr3 + 3 Rb -> Nd + 3 RbBr
Formation energies (kJ/mol): NdBr3 -841.7; Rb 0.0; Nd 0.0; RbBr -388.6.
ΔE = 1×(0.0) + 3×(-388.6) − 1×(-841.7) − 3×(0.0) ≈ -324 ± 13 kJ/mol

3 Np2O5 + 10 Tm -> 6 Np + 5 Tm2O3
Formation energies (kJ/mol): Np2O5 -2175.21; Tm 0.00; Np 0.00; Tm2O3 -1900.65.
ΔE = 6×(0.00) + 5×(-1900.65) − 3×(-2175.21) − 10×(0.00) ≈ -2978 ± 60 kJ/mol

PbBr2 + YBr3: no products of lower energy found